## Crystal structures (calculated, ±0.7 kcal/mol per atom)

RbCdHfF7
Space group Cmcm (No. 63), 40 atoms in the conventional cell
Cell: a = 6.772 Å, b = 11.007 Å, c = 8.442 Å
Rb ×4 at 0.0000 0.0000 0.5000; neighbours 10 F at 2.94–3.25 Å
Hf ×4 at 0.5000 0.8064 0.7500; neighbours 7 F at 2.00–2.09 Å
Cd ×4 at 0.5000 0.1917 0.7500; neighbours 7 F at 2.22–2.30 Å
F ×8 at 0.7946 0.8585 0.7500; neighbours 1 Hf at 2.08 Å, 1 Cd at 2.30 Å, 2 Rb at 2.97 Å
F ×4 at 0.5000 0.9902 0.7500; neighbours 1 Hf at 2.02 Å, 1 Cd at 2.22 Å
F ×8 at 0.5000 0.7955 0.5132; neighbours 1 Hf at 2.00 Å, 1 Cd at 2.23 Å, 1 Rb at 3.25 Å
F ×8 at 0.1770 0.1511 0.7500; neighbours 1 Hf at 2.09 Å, 1 Cd at 2.23 Å, 2 Rb at 2.94 Å
Volume 157.3 Å³ per formula unit, formation energy -787 kcal/mol

---

TlCdHfF7
Space group Cmcm (No. 63), 40 atoms in the conventional cell
Cell: a = 6.776 Å, b = 11.022 Å, c = 8.441 Å
Hf ×4 at 0.0000 0.8070 0.7500; neighbours 7 F at 2.00–2.09 Å
Tl ×4 at 0.5000 0.0000 0.5000; neighbours 8 F at 2.95–2.97 Å
Cd ×4 at 0.0000 0.1913 0.7500; neighbours 7 F at 2.22–2.31 Å
F ×8 at 0.2950 0.8583 0.7500; neighbours 1 Hf at 2.08 Å, 1 Cd at 2.31 Å, 2 Tl at 2.97 Å
F ×4 at 0.0000 0.9901 0.7500; neighbours 1 Hf at 2.02 Å, 1 Cd at 2.22 Å
F ×8 at 0.0000 0.7972 0.5132; neighbours 1 Hf at 2.00 Å, 1 Cd at 2.23 Å
F ×8 at 0.6768 0.1515 0.7500; neighbours 1 Hf at 2.09 Å, 1 Cd at 2.23 Å, 2 Tl at 2.95 Å
Volume 157.6 Å³ per formula unit, formation energy -722 kcal/mol

---

KCdF3
Space group Pnma (No. 62), 20 atoms in the conventional cell
Cell: a = 6.135 Å, b = 8.573 Å, c = 6.027 Å
K ×4 at 0.5431 0.2500 0.4897; neighbours 8 F at 2.63–3.00 Å
Cd ×4 at 0.5000 0.0000 0.0000; neighbours 6 F at 2.20 Å
F ×8 at 0.7911 0.4579 0.2072; neighbours 2 Cd at 2.21 Å, 3 K at 2.64–3.00 Å
F ×4 at 0.9749 0.2500 0.5798; neighbours 2 Cd at 2.20 Å, 2 K at 2.63–2.70 Å
Volume 79.2 Å³ per formula unit, formation energy -309 kcal/mol

---

KCdF3
Space group Pm-3m (No. 221), 5 atoms in the conventional cell
Cell: a = 4.357 Å
K ×1 at 0.0000 0.0000 0.0000; neighbours 12 F at 3.08 Å
Cd ×1 at 0.5000 0.5000 0.5000; neighbours 6 F at 2.18 Å
F ×3 at 0.0000 0.5000 0.5000; neighbours 2 Cd at 2.18 Å, 4 K at 3.08 Å
Volume 82.7 Å³ per formula unit, formation energy -306 kcal/mol

---

Cd3MnF6
Space group P1 (No. 1), 10 atoms in the conventional cell
Cell: a = 5.465 Å, b = 5.496 Å, c = 5.748 Å, α = 73.85 °, β = 63.22 °, γ = 70.94 °
Mn ×1 at 0.9812 0.1909 0.0217; neighbours 6 F at 2.05–2.44 Å
Cd ×1 at 0.0109 0.5180 0.3766; neighbours 6 F at 2.18–2.41 Å
Cd ×1 at 0.3837 0.7874 0.5714; neighbours 3 F at 2.25–2.42 Å, 1 Cd at 2.69 Å
Cd ×1 at 0.6185 0.9042 0.8378; neighbours 5 F at 2.26–2.50 Å, 1 Cd at 2.69 Å
F ×1 at 0.7838 0.8845 0.1408; neighbours 1 Mn at 2.09 Å, 2 Cd at 2.26–2.41 Å
F ×1 at 0.3024 0.2940 0.0553; neighbours 1 Mn at 2.11 Å, 2 Cd at 2.19–2.50 Å
F ×1 at 0.0370 0.5546 0.7458; neighbours 1 Mn at 2.19 Å, 3 Cd at 2.26–2.41 Å
F ×1 at 0.6900 0.3947 0.3218; neighbours 1 Mn at 2.05 Å, 1 Cd at 2.24 Å
F ×1 at 0.2271 0.8304 0.2575; neighbours 3 Cd at 2.18–2.44 Å, 1 Mn at 2.44 Å
F ×1 at 0.9654 0.1411 0.6714; neighbours 1 Mn at 2.15 Å, 3 Cd at 2.29–2.42 Å
Volume 143.9 Å³ per formula unit, formation energy -510 kcal/mol

---

NaCdF3
Space group R3c (No. 161), 30 atoms in the conventional cell
Cell: a = 5.698 Å, c = 14.927 Å
Na ×6 at 0.6667 0.3333 0.0429; neighbours 6 F at 2.24–2.36 Å
Cd ×6 at 0.6667 0.3333 0.3315; neighbours 6 F at 2.18–2.26 Å
F ×18 at 0.0294 0.3793 0.2654; neighbours 2 Cd at 2.18–2.26 Å, 2 Na at 2.24–2.36 Å
Volume 70.0 Å³ per formula unit, formation energy -305 kcal/mol